Crystal structures (computed, machine-learned potential, ±3 kJ/mol per atom)

### SbO2
Space group Pmmn (No. 59), 24 atoms in the conventional cell, origin choice 2
Cell: a = 5.798 Å, b = 12.184 Å, c = 6.476 Å
Sb ×4 at 0.2500 0.0768 0.5054; neighbours 4 O at 2.09 Å
Sb ×4 at 0.0000 0.0000 0.0000; neighbours 6 O at 1.94–2.05 Å
O ×4 at 0.2500 0.1079 0.9927; neighbours 2 Sb at 1.96 Å
O ×4 at 0.2500 0.8941 0.0046; neighbours 2 Sb at 1.94 Å
O ×8 at 0.0001 0.9969 0.6838; neighbours 3 Sb at 2.05–2.10 Å
Volume 57.2 Å³ per formula unit, formation energy -409 kJ/mol

---

### SbO2
Space group Ima2 (No. 46), 24 atoms in the conventional cell
Cell: a = 6.124 Å, b = 9.905 Å, c = 8.535 Å
Sb ×4 at 0.0000 0.5000 0.9953; neighbours 6 O at 1.95–2.12 Å
Sb ×4 at 0.2500 0.7786 0.6792; neighbours 3 O at 1.96–2.06 Å
O ×4 at 0.7500 0.0142 0.6659; neighbours 3 Sb at 2.06–2.12 Å
O ×8 at 0.0131 0.8050 0.5277; neighbours 2 Sb at 1.95 Å
O ×4 at 0.2500 0.4895 0.8535; neighbours 2 Sb at 1.95 Å
Volume 64.7 Å³ per formula unit, formation energy -382 kJ/mol

---

### SbO2
Space group Pnma (No. 62), 24 atoms in the conventional cell
Cell: a = 11.781 Å, b = 3.146 Å, c = 10.500 Å
Sb ×4 at 0.1052 0.2500 0.9266; neighbours 5 O at 2.04–2.25 Å
Sb ×4 at 0.9714 0.7500 0.6315; neighbours 6 O at 1.90–2.12 Å
O ×4 at 0.5721 0.2500 0.9442; neighbours 3 Sb at 2.03–2.12 Å
O ×4 at 0.4386 0.2500 0.2821; neighbours 3 Sb at 1.90–2.25 Å
O ×4 at 0.9327 0.2500 0.9455; neighbours 3 Sb at 2.04–2.12 Å
O ×4 at 0.6234 0.7500 0.1667; neighbours 2 Sb at 1.96 Å
Volume 48.6 Å³ per formula unit, formation energy -394 kJ/mol